# Lowest-energy products of mixtures of solids, 0 K (calculated, from a machine-learned potential)

3 TiTe2 + 4 Tb = 3 Ti + 2 Tb2Te3   −210 ± 11 kcal/mol
ScF3 + Re: no products of lower energy found
Na2Se + EuSe: no products of lower energy found
IrBr3 + DyBr3: no products of lower energy found
26 PtI2 + 13 Sn = 8 PtI3 + 7 SnI4 + 6 Pt3Sn   −456 ± 18 kcal/mol
K2S + Th = 2 K + ThS   −7 ± 8 kcal/mol
OsO2 + 4 Cu = Os + 2 Cu2O   −16 ± 3 kcal/mol
CrBr3 + BaBr2: no products of lower energy found